## Relaxed crystal structures (computed, from a machine-learned potential, ±0.05 eV/atom)

### Tl3In
Space group Pm-3m (No. 221), 4 atoms in the conventional cell
Cell: a = 4.766 Å
Tl ×3 at 0.0000 0.0000 0.5000
In ×1 at 0.5000 0.5000 0.5000
Volume 108.3 Å³ per formula unit, formation energy 0.013 eV/atom
Same arrangement of atoms: YPb3, Mg3Zr, MnAu3, Pt3Zn

### Li5Ni2Mn3O10
Space group P-1 (No. 2), 20 atoms in the conventional cell
Cell: a = 4.961 Å, b = 5.033 Å, c = 7.738 Å, α = 107.70 °, β = 103.13 °, γ = 98.90 °
Li ×2 at 0.1954 0.9317 0.4246
Li ×2 at 0.3928 0.2858 0.7676
Li ×1 at 0.5000 0.5000 0.5000
Mn ×1 at 0.0000 0.5000 0.0000
Mn ×2 at 0.6896 0.8981 0.8930
Ni ×2 at 0.0985 0.6899 0.6844
O ×2 at 0.0352 0.1096 0.8717
O ×2 at 0.3675 0.7384 0.9565
O ×2 at 0.1451 0.3061 0.5525
O ×2 at 0.2353 0.4605 0.2184
O ×2 at 0.4750 0.9061 0.6746
Volume 174.0 Å³ per formula unit, formation energy -1.938 eV/atom